XPtP (P-6m2), X = Gd, Tb, Dy, Yb and Lu (computed, ±0.05 eV/atom)

| compound | a (Å) | c (Å) | volume per formula unit (Å³) | energy of formation (eV/atom) |
| --- | --- | --- | --- | --- |
| GdPtP | 4.113 | 3.882 | 56.9 | -1.415 |
| TbPtP | 4.105 | 3.840 | 56.0 | -1.420 |
| DyPtP | 4.101 | 3.816 | 55.6 | -1.422 |
| YbPtP | 4.065 | 3.868 | 55.4 | -1.162 |
| LuPtP | 4.064 | 3.726 | 53.3 | -1.343 |

---

PbPt2O4 polymorphs (±1.1 kcal/mol)

a) P-1, 93.1 Å³ per formula unit, relative energy 53.3 kcal/mol; a = 5.684 Å, b = 5.895 Å, c = 6.857 Å, α = 71.3 °, β = 65.8 °, γ = 64.5 °
   Pt: 2 to 6 O at 1.90–2.00 Å
   Pb: 6 O at 2.18–2.97 Å
   O: 1 to 2 Pt at 1.90–2.00 Å, 0 to 2 Pb at 2.18–2.97 Å

b) P-1, 92.4 Å³ per formula unit, relative energy 5.5 kcal/mol; a = 5.599 Å, b = 6.081 Å, c = 6.512 Å, α = 67.2 °, β = 68.0 °, γ = 70.3 °
   Pt: 4 to 6 O at 1.97–2.02 Å
   Pb: 7 O at 2.45–2.73 Å
   O: 2 to 3 Pt at 1.97–2.02 Å, 1 to 2 Pb at 2.45–2.73 Å

c) P-1, 90.5 Å³ per formula unit, relative energy 0.0 kcal/mol; a = 5.522 Å, b = 6.085 Å, c = 6.607 Å, α = 115.2 °, β = 97.2 °, γ = 108.8 °
   Pt: 4 to 6 O at 1.97–2.02 Å
   Pb: 7 O at 2.38–2.72 Å
   O: 2 to 3 Pt at 1.97–2.02 Å, 1 to 2 Pb at 2.38–2.72 Å

---

Crystal structures (±1.2 kcal/mol per atom)

PtPb2
Space group I4/mcm (No. 140), 12 atoms in the conventional cell
Cell: a = 6.891 Å, c = 5.693 Å
Pt ×4 at 0.0000 0.0000 0.7500; neighbours 2 Pt at 2.85 Å, 8 Pb at 2.95 Å
Pb ×8 at 0.6600 0.1600 0.0000; neighbours 4 Pt at 2.95 Å, 7 Pb at 3.12–3.60 Å
Volume 67.6 Å³ per formula unit, formation energy -7 kcal/mol
Same arrangement of atoms: AuPb2, MnSn2

---

TbIn3
Space group Pm-3m (No. 221), 4 atoms in the conventional cell
Cell: a = 4.562 Å
Tb ×1 at 0.0000 0.0000 0.0000; neighbours 12 In at 3.23 Å, 6 Tb at 4.56 Å
In ×3 at 0.5000 0.0000 0.5000; neighbours 8 In at 3.23 Å, 4 Tb at 3.23 Å
Volume 95.0 Å³ per formula unit, formation energy -51 kcal/mol
Same arrangement of atoms: TmRu3, UGa3, PuIn3, PuRh3

---

Crystal structure (±5 kJ/mol per atom)

### Nb6PdPt
Space group Pm-3 (No. 200), 8 atoms in the conventional cell
Cell: a = 5.147 Å
Nb ×6 at 0.5000 0.0000 0.2506
Pd ×1 at 0.0000 0.0000 0.0000
Pt ×1 at 0.5000 0.5000 0.5000
Volume 136.3 Å³ per formula unit, formation energy -234 kJ/mol